# Polymorphs of Lu3Sn (calculated, machine-learned potential, ±3 kJ/mol)

1) I4/mmm, 104.1 Å³ per formula unit, relative energy 0.0 kJ/mol; a = 4.506 Å, c = 10.255 Å
   Lu (0.500, 0.000, 0.750): 12 Lu at 3.19–4.51 Å, 4 Sn at 3.41 Å
   Lu (0.000, 0.000, 0.500): 4 Sn at 3.19 Å, 12 Lu at 3.41–4.51 Å
   Sn (0.000, 0.000, 0.000): 12 Lu at 3.19–3.41 Å
2) P6_3/mmc, 102.8 Å³ per formula unit, relative energy 3.0 kJ/mol; a = 6.640 Å, c = 5.384 Å
   Lu (0.338, 0.169, 0.750): 12 Lu at 3.27–4.66 Å, 4 Sn at 3.29–3.32 Å
   Sn (0.667, 0.333, 0.250): 12 Lu at 3.29–3.32 Å